## Relaxed crystal structures (calculated, ±0.05 eV per atom)

Y3Ir4Ge13
Space group Pm-3n (No. 223), 40 atoms in the conventional cell
Cell: a = 8.925 Å
Y ×6 at 0.5000 0.0000 0.2500; neighbours 12 Ge at 3.11–3.21 Å, 4 Ir at 3.16 Å, 2 Y at 4.46 Å
Ge ×2 at 0.0000 0.0000 0.0000
Ge ×24 at 0.3057 0.8558 0.0000; neighbours 2 Ir at 2.47 Å, 1 Ge at 2.57 Å, 3 Y at 3.11–3.21 Å
Ir ×8 at 0.2500 0.7500 0.2500; neighbours 6 Ge at 2.47 Å, 3 Y at 3.16 Å
Volume 355.5 Å³ per formula unit, formation energy -10.82 eV per formula unit
Same arrangement of atoms: Dy3Ir4Ge13, Tb3Rh4Ge13, Nd3Ru4Ge13, Ce3Ru4Ge13

Ir2ZnGe
Space group Imm2 (No. 44), 8 atoms in the conventional cell
Cell: a = 2.879 Å, b = 7.903 Å, c = 4.969 Å
Zn ×2 at 0.5000 0.5000 0.1767; neighbours 6 Ir at 2.56–2.62 Å, 4 Ge at 2.79–2.96 Å, 2 Zn at 2.88 Å
Ge ×2 at 0.0000 0.5000 0.6573; neighbours 6 Ir at 2.54–2.60 Å, 4 Zn at 2.79–2.96 Å, 2 Ge at 2.88 Å
Ir ×4 at 0.5000 0.7410 0.8331; neighbours 3 Ge at 2.54–2.60 Å, 3 Zn at 2.56–2.62 Å, 6 Ir at 2.88 Å
Volume 56.5 Å³ per formula unit, formation energy -0.64 eV per formula unit

K3Ge17
Space group Fd-3m (No. 227), 160 atoms in the conventional cell, origin choice 2
Cell: a = 15.554 Å
K ×16 at 0.5000 0.7500 0.2500; neighbours 20 Ge at 3.37–3.57 Å
K ×8 at 0.6250 0.1250 0.1250
Ge ×8 at 0.1250 0.6250 0.6250; neighbours 4 Ge at 2.53 Å, 4 K at 3.37 Å
Ge ×32 at 0.2191 0.0309 0.0309; neighbours 4 Ge at 2.51–2.53 Å, 3 K at 3.47 Å
Ge ×96 at 0.3720 0.0675 0.0675; neighbours 4 Ge at 2.49–2.53 Å, 2 K at 3.57 Å
Volume 470.4 Å³ per formula unit, formation energy -0.91 eV per formula unit
Same arrangement of atoms: Na3Si17

K3Ge
Space group Fm-3m (No. 225), 16 atoms in the conventional cell
Cell: a = 8.446 Å
K ×8 at 0.7500 0.7500 0.2500; neighbours 4 Ge at 3.66 Å, 10 K at 3.66–4.22 Å
K ×4 at 0.5000 0.5000 0.5000; neighbours 8 K at 3.66 Å
Ge ×4 at 0.0000 0.0000 0.0000; neighbours 8 K at 3.66 Å
Volume 150.6 Å³ per formula unit, formation energy 0.56 eV per formula unit
Same arrangement of atoms: K3Dy, K3Cd, Rb3Nd, Rb3Mn

KGe
Space group I4_1/acd (No. 142), 64 atoms in the conventional cell, origin choice 2
Cell: a = 10.630 Å, c = 17.294 Å
K ×16 at 0.2500 0.8920 0.0000; neighbours 8 Ge at 3.52–3.58 Å, 8 K at 3.59–4.62 Å
K ×16 at 0.1212 0.3712 0.6250; neighbours 6 Ge at 3.48–3.63 Å, 7 K at 3.59–4.51 Å
Ge ×32 at 0.3957 0.8130 0.8226; neighbours 3 Ge at 2.58 Å, 7 K at 3.48–3.63 Å
Volume 61.1 Å³ per formula unit, formation energy -0.43 eV per formula unit
Same arrangement of atoms: KSn, RbSn, RbPb

KLaTbGeO6
Space group F-43m (No. 216), 40 atoms in the conventional cell
Cell: a = 7.975 Å
K ×4 at 0.0000 0.5000 0.0000; neighbours 12 O at 2.82 Å
La ×4 at 0.5000 0.5000 0.0000; neighbours 12 O at 2.82 Å
Tb ×4 at 0.7500 0.2500 0.2500; neighbours 6 O at 2.11 Å
Ge ×4 at 0.7500 0.7500 0.2500; neighbours 6 O at 1.88 Å
O ×24 at 0.0142 0.2500 0.2500; neighbours 1 Ge at 1.88 Å, 1 Tb at 2.11 Å, 2 La at 2.82 Å, 2 K at 2.82 Å
Volume 126.8 Å³ per formula unit, formation energy -28.04 eV per formula unit
Same arrangement of atoms: EuGaSnSbO6, BaEuDyWO6, SrNiPrDyO6, NaCeMnWO6